# Crystal structures (calculated, ±0.03 eV per atom)

### Au7P10I
Space group P-62m (No. 189), 18 atoms in the conventional cell
Cell: a = 6.154 Å, c = 11.230 Å
P ×4 at 0.6667 0.3333 0.7056; neighbours 3 P at 2.19 Å, 1 Au at 2.31 Å
P ×6 at 0.3762 0.0000 0.7973; neighbours 2 P at 2.19 Å, 2 Au at 2.33 Å
Au ×2 at 0.3333 0.6667 0.5000; neighbours 2 P at 2.31 Å
Au ×2 at 0.0000 0.0000 0.2300; neighbours 3 P at 2.34 Å, 1 I at 3.03 Å
Au ×3 at 0.0000 0.4550 0.0000; neighbours 2 P at 2.33 Å, 4 Au at 3.11 Å
I ×1 at 0.0000 0.0000 0.5000; neighbours 2 Au at 3.03 Å
Volume 368.3 Å³ per formula unit, formation energy -1.08 eV per formula unit

### CuMnFe4O8
Space group F-43m (No. 216), 56 atoms in the conventional cell
Cell: a = 8.432 Å
Mn ×4 at 0.0000 0.0000 0.0000; neighbours 4 O at 2.00 Å
Fe ×16 at 0.1248 0.1248 0.3752; neighbours 6 O at 2.01 Å
Cu ×4 at 0.2500 0.7500 0.2500; neighbours 4 O at 1.98 Å
O ×16 at 0.3628 0.8628 0.6372; neighbours 1 Mn at 2.00 Å, 3 Fe at 2.01 Å
O ×16 at 0.8855 0.8855 0.6145; neighbours 1 Cu at 1.98 Å, 3 Fe at 2.02 Å
Volume 149.9 Å³ per formula unit, formation energy -22.69 eV per formula unit

### LiNi5O10
Space group P1 (No. 1), 16 atoms in the conventional cell
Cell: a = 4.871 Å, b = 5.724 Å, c = 6.311 Å, α = 104.84 °, β = 96.83 °, γ = 106.91 °
Li ×1 at 0.0024 0.0039 0.0062; neighbours 6 O at 2.02–2.17 Å
Ni ×1 at 0.1996 0.8957 0.4021; neighbours 6 O at 1.84–1.90 Å
Ni ×1 at 0.9991 0.5004 0.0000; neighbours 6 O at 1.84–1.90 Å
Ni ×1 at 0.8004 0.1046 0.5954; neighbours 6 O at 1.86–1.89 Å
Ni ×1 at 0.5982 0.6930 0.2042; neighbours 6 O at 1.86–2.05 Å
Ni ×1 at 0.4003 0.3038 0.7966; neighbours 6 O at 1.85–1.91 Å
O ×1 at 0.4963 0.2221 0.5147; neighbours 3 Ni at 1.87–1.89 Å
O ×1 at 0.2679 0.8265 0.1164; neighbours 3 Ni at 1.84–2.05 Å, 1 Li at 2.02 Å
O ×1 at 0.0999 0.4252 0.7152; neighbours 3 Ni at 1.87–1.90 Å
O ×1 at 0.8994 0.0149 0.3158; neighbours 3 Ni at 1.87–1.89 Å, 1 Li at 2.06 Å
O ×1 at 0.6995 0.6237 0.9244; neighbours 3 Ni at 1.86–1.88 Å, 1 Li at 2.13 Å
O ×1 at 0.9277 0.5688 0.2871; neighbours 3 Ni at 1.85–2.00 Å
O ×1 at 0.7070 0.1773 0.8765; neighbours 3 Ni at 1.86–1.91 Å, 1 Li at 2.17 Å
O ×1 at 0.5066 0.7837 0.4842; neighbours 3 Ni at 1.86 Å
O ×1 at 0.2912 0.3693 0.0730; neighbours 3 Ni at 1.86–1.91 Å, 1 Li at 2.06 Å
O ×1 at 0.1046 0.9871 0.6881; neighbours 3 Ni at 1.85–1.90 Å, 1 Li at 2.11 Å
Volume 159.2 Å³ per formula unit, formation energy -15.89 eV per formula unit


# Crystal structure (±3 kJ/mol per atom)

Ho2Ge2O7
Space group P4_12_12 (No. 92), 44 atoms in the conventional cell
Cell: a = 6.781 Å, c = 12.339 Å
Ho ×8 at 0.8524 0.6243 0.8856; neighbours 7 O at 2.21–2.54 Å
Ge ×8 at 0.4006 0.3469 0.1303; neighbours 4 O at 1.73–1.77 Å
O ×8 at 0.3578 0.1848 0.7947; neighbours 1 Ge at 1.73 Å, 2 Ho at 2.24–2.27 Å
O ×8 at 0.0775 0.9690 0.6236; neighbours 1 Ge at 1.73 Å, 2 Ho at 2.21–2.36 Å
O ×8 at 0.6612 0.9372 0.9286; neighbours 1 Ge at 1.77 Å, 3 Ho at 2.28–2.54 Å
O ×4 at 0.1964 0.8036 0.2500; neighbours 2 Ge at 1.76 Å
Volume 141.8 Å³ per formula unit, formation energy -3155 kJ/mol
Same arrangement of atoms: Dy2Ge2O7, Lu2Si2O7, Er2Ge2O7, Sm2Ge2O7